## Relaxed crystal structures (calculated, from a machine-learned potential, ±0.05 eV per atom)

Bi2Mo2O9
Space group P2_1/c (No. 14), 104 atoms in the conventional cell
Cell: a = 11.815 Å, b = 10.756 Å, c = 16.750 Å, β = 134.79 °
Bi ×4 at 0.1576 0.8773 0.3976; neighbours 8 O at 2.19–2.84 Å
Bi ×4 at 0.1584 0.6220 0.2464; neighbours 8 O at 2.15–2.73 Å
Bi ×4 at 0.4964 0.3770 0.7552; neighbours 8 O at 2.33–2.52 Å
Bi ×4 at 0.8582 0.8800 0.1002; neighbours 8 O at 2.17–2.88 Å
Mo ×4 at 0.1642 0.1317 0.5793; neighbours 4 O at 1.74–1.81 Å
Mo ×4 at 0.1702 0.6227 0.5825; neighbours 4 O at 1.75–1.80 Å
Mo ×4 at 0.5039 0.3745 0.4205; neighbours 4 O at 1.76–1.80 Å
Mo ×4 at 0.4929 0.6271 0.9115; neighbours 4 O at 1.73–1.80 Å
O ×4 at 0.9767 0.9939 0.2481; neighbours 3 Bi at 2.16–2.21 Å
O ×4 at 0.5991 0.2422 0.6952; neighbours 1 Mo at 1.78 Å, 2 Bi at 2.51–2.71 Å
O ×4 at 0.6380 0.7961 0.5382; neighbours 1 Mo at 1.73 Å, 1 Bi at 2.76 Å
O ×4 at 0.9575 0.8114 0.4055; neighbours 1 Mo at 1.74 Å, 1 Bi at 2.56 Å
O ×4 at 0.0655 0.5461 0.4544; neighbours 1 Mo at 1.75 Å, 1 Bi at 2.45 Å
O ×4 at 0.7229 0.5114 0.8202; neighbours 1 Mo at 1.77 Å, 2 Bi at 2.52–2.73 Å
O ×4 at 0.9696 0.2626 0.2527; neighbours 3 Bi at 2.15–2.19 Å
O ×4 at 0.6497 0.9458 0.0991; neighbours 1 Mo at 1.78 Å, 2 Bi at 2.55–2.68 Å
O ×4 at 0.5843 0.0062 0.9001; neighbours 1 Mo at 1.77 Å, 2 Bi at 2.47–2.88 Å
O ×4 at 0.3409 0.9382 0.3978; neighbours 1 Mo at 1.79 Å, 1 Bi at 2.26 Å
O ×4 at 0.5838 0.7422 0.6817; neighbours 1 Mo at 1.76 Å, 1 Bi at 2.35 Å
O ×4 at 0.4062 0.4938 0.0929; neighbours 1 Mo at 1.80 Å, 2 Bi at 2.37–2.78 Å
O ×4 at 0.2819 0.7425 0.5914; neighbours 1 Mo at 1.77 Å, 2 Bi at 2.46–2.84 Å
O ×4 at 0.0569 0.0643 0.4431; neighbours 1 Mo at 1.81 Å, 2 Bi at 2.36–2.70 Å
O ×4 at 0.7139 0.7467 0.3996; neighbours 1 Mo at 1.79 Å, 2 Bi at 2.36–2.83 Å
O ×4 at 0.0454 0.8064 0.0953; neighbours 1 Mo at 1.80 Å, 2 Bi at 2.40–2.71 Å
O ×4 at 0.7082 0.0112 0.8091; neighbours 1 Mo at 1.77 Å, 1 Bi at 2.33 Å
O ×4 at 0.6689 0.3103 0.5576; neighbours 1 Mo at 1.80 Å, 2 Bi at 2.46–2.58 Å
Volume 188.8 Å³ per formula unit, formation energy -22.29 eV per formula unit

Hf2RePd
Space group Fm-3m (No. 225), 16 atoms in the conventional cell
Cell: a = 6.535 Å
Hf ×8 at 0.2500 0.2500 0.7500; neighbours 4 Pd at 2.83 Å, 4 Re at 2.83 Å, 6 Hf at 3.27 Å
Re ×4 at 0.5000 0.5000 0.0000; neighbours 8 Hf at 2.83 Å, 6 Pd at 3.27 Å
Pd ×4 at 0.5000 0.0000 0.0000; neighbours 8 Hf at 2.83 Å, 6 Re at 3.27 Å
Volume 69.8 Å³ per formula unit, formation energy -2.18 eV per formula unit

Li11Fe4O12
Space group Amm2 (No. 38), 54 atoms in the conventional cell
Cell: a = 3.413 Å, b = 12.404 Å, c = 12.495 Å
Li ×4 at 0.5000 0.5999 0.2898; neighbours 4 O at 1.91–1.94 Å
Li ×4 at 0.0000 0.7211 0.1219; neighbours 4 O at 1.86–2.09 Å
Li ×4 at 0.5000 0.6722 0.9923; neighbours 4 O at 1.89–1.98 Å
Li ×4 at 0.0000 0.7505 0.8490; neighbours 4 O at 1.88–2.43 Å
Li ×4 at 0.5000 0.6317 0.7305; neighbours 4 O at 1.89–2.25 Å
Li ×2 at 0.0000 0.5000 0.6782; neighbours 4 O at 1.93 Å
Fe ×4 at 0.5000 0.8872 0.0033; neighbours 4 O at 1.78–1.91 Å
Fe ×2 at 0.0000 0.5000 0.8919; neighbours 4 O at 1.80–1.88 Å
Fe ×2 at 0.0000 0.5000 0.1229; neighbours 4 O at 1.76–1.91 Å
O ×4 at 0.5000 0.7853 0.1039; neighbours 1 Fe at 1.78 Å, 4 Li at 1.89–1.98 Å
O ×2 at 0.5000 0.5000 0.4089; neighbours 2 Fe at 1.83 Å, 2 Li at 1.94 Å
O ×4 at 0.0000 0.6059 0.2167; neighbours 1 Fe at 1.76 Å, 4 Li at 1.86–2.43 Å
O ×4 at 0.5000 0.7908 0.8969; neighbours 1 Fe at 1.79 Å, 4 Li at 1.88–1.91 Å
O ×4 at 0.0000 0.5992 0.0060; neighbours 2 Fe at 1.88–1.91 Å, 3 Li at 1.94–2.09 Å
O ×4 at 0.0000 0.6052 0.7923; neighbours 1 Fe at 1.80 Å, 4 Li at 1.90–1.94 Å
O ×2 at 0.5000 0.5000 0.6069; neighbours 2 Fe at 1.91 Å, 4 Li at 1.93–2.25 Å
Volume 264.5 Å³ per formula unit, formation energy -51.25 eV per formula unit

Tl3PbCl5
Space group P4_1 (No. 76), 36 atoms in the conventional cell
Cell: a = 8.359 Å, c = 14.599 Å
Tl ×4 at 0.4980 0.3157 0.8049; neighbours 7 Cl at 2.99–3.52 Å
Tl ×4 at 0.8692 0.3157 0.3241; neighbours 7 Cl at 3.03–3.36 Å
Tl ×4 at 0.3773 0.1779 0.3833; neighbours 7 Cl at 3.10–3.52 Å
Pb ×4 at 0.0032 0.2047 0.8953; neighbours 8 Cl at 2.75–3.39 Å
Cl ×4 at 0.0159 0.6933 0.6080; neighbours 2 Pb at 3.04–3.22 Å, 4 Tl at 3.07–3.30 Å
Cl ×4 at 0.9789 0.8666 0.0100; neighbours 2 Pb at 2.75–3.29 Å, 3 Tl at 3.19–3.52 Å
Cl ×4 at 0.4568 0.6974 0.7060; neighbours 5 Tl at 2.99–3.52 Å, 1 Pb at 3.39 Å
Cl ×4 at 0.8330 0.4828 0.8519; neighbours 1 Pb at 2.80 Å, 5 Tl at 3.03–3.37 Å
Cl ×4 at 0.8488 0.6761 0.2264; neighbours 2 Pb at 2.93–3.01 Å, 4 Tl at 3.10–3.34 Å
Volume 255.0 Å³ per formula unit, formation energy -10.10 eV per formula unit

Li2SeO4
Space group R-3 (No. 148), 126 atoms in the conventional cell
Cell: a = 12.682 Å, c = 11.807 Å
Li ×18 at 0.2313 0.0592 0.5838; neighbours 4 O at 1.91–2.03 Å
Li ×18 at 0.1308 0.4560 0.5475; neighbours 4 O at 1.92–2.19 Å
Se ×18 at 0.9204 0.1795 0.3233; neighbours 4 O at 1.63–1.64 Å
O ×18 at 0.1922 0.1860 0.5682; neighbours 1 Se at 1.64 Å, 2 Li at 1.91–1.94 Å
O ×18 at 0.1830 0.1443 0.2765; neighbours 1 Se at 1.64 Å, 2 Li at 2.00–2.03 Å
O ×18 at 0.3970 0.1870 0.3540; neighbours 1 Se at 1.63 Å, 2 Li at 1.92–2.19 Å
O ×18 at 0.6709 0.6127 0.5614; neighbours 1 Se at 1.63 Å, 2 Li at 2.00–2.12 Å
Volume 91.4 Å³ per formula unit, formation energy -11.13 eV per formula unit

LiBeH4NF4
Space group Pca2_1 (No. 29), 44 atoms in the conventional cell
Cell: a = 9.185 Å, b = 5.106 Å, c = 8.803 Å
Li ×4 at 0.9012 0.1237 0.3190; neighbours 4 F at 1.80–1.92 Å
Be ×4 at 0.5932 0.1254 0.1976; neighbours 4 F at 1.52–1.57 Å
H ×4 at 0.8143 0.7474 0.5233; neighbours 1 N at 1.02 Å
H ×4 at 0.7605 0.4415 0.5030; neighbours 1 N at 1.02 Å
H ×4 at 0.6772 0.6786 0.4045; neighbours 1 N at 1.03 Å
H ×4 at 0.6563 0.6593 0.5960; neighbours 1 N at 1.03 Å
N ×4 at 0.7257 0.6312 0.5058; neighbours 4 H at 1.02 Å
F ×4 at 0.6004 0.1518 0.0228; neighbours 1 Be at 1.55 Å, 1 Li at 1.80 Å
F ×4 at 0.9448 0.7725 0.2571; neighbours 1 Be at 1.55 Å, 1 Li at 1.92 Å
F ×4 at 0.5877 0.8279 0.2400; neighbours 1 Be at 1.57 Å, 1 Li at 1.87 Å
F ×4 at 0.7275 0.2557 0.2646; neighbours 1 Be at 1.52 Å, 1 Li at 1.80 Å
Volume 103.2 Å³ per formula unit, formation energy -22.75 eV per formula unit

Pr2Ta2Cl2O7
Space group C2/m (No. 12), 26 atoms in the conventional cell
Cell: a = 15.324 Å, b = 3.912 Å, c = 6.878 Å, β = 113.73 °
Pr ×4 at 0.8078 0.5000 0.3342; neighbours 6 O at 2.38–2.56 Å, 3 Cl at 2.86–2.87 Å
Ta ×4 at 0.9657 0.0000 0.7015; neighbours 6 O at 1.90–2.25 Å
Cl ×4 at 0.6770 0.0000 0.0666; neighbours 3 Pr at 2.86–2.87 Å
O ×4 at 0.9557 0.5000 0.6634; neighbours 2 Ta at 1.97 Å, 1 Pr at 2.48 Å
O ×4 at 0.9180 0.0000 0.3468; neighbours 2 Ta at 1.94–2.25 Å, 2 Pr at 2.56 Å
O ×2 at 0.5000 0.5000 0.0000; neighbours 2 Ta at 1.90 Å
O ×4 at 0.8254 0.0000 0.5707; neighbours 1 Ta at 1.97 Å, 3 Pr at 2.38–2.49 Å
Volume 188.7 Å³ per formula unit, formation energy -42.88 eV per formula unit

YPt2Si2
Space group Fmmm (No. 69), 20 atoms in the conventional cell
Cell: a = 5.610 Å, b = 6.082 Å, c = 9.832 Å
Y ×4 at 0.0000 0.5000 0.5000; neighbours 10 Si at 3.03–3.76 Å, 8 Pt at 3.21 Å, 4 Y at 4.14 Å
Si ×8 at 0.5000 0.0000 0.1178; neighbours 1 Si at 2.32 Å, 4 Pt at 2.44 Å, 5 Y at 3.03–3.76 Å
Pt ×8 at 0.7500 0.2500 0.2500; neighbours 4 Si at 2.44 Å, 4 Pt at 2.81–3.04 Å, 4 Y at 3.21 Å
Volume 83.9 Å³ per formula unit, formation energy -5.12 eV per formula unit


## Relaxed crystal structure (±0.7 kcal/mol per atom)

### Ag5Au3S4
Space group P1 (No. 1), 12 atoms in the conventional cell
Cell: a = 4.812 Å, b = 5.252 Å, c = 9.813 Å, α = 86.02 °, β = 79.10 °, γ = 87.13 °
Ag ×1 at 0.3681 0.9564 0.6223; neighbours 3 S at 2.57–2.66 Å
Ag ×1 at 0.9702 0.7987 0.2730; neighbours 4 S at 2.55–2.77 Å
Ag ×1 at 0.5470 0.7208 0.9692; neighbours 4 S at 2.52–2.76 Å
Ag ×1 at 0.6351 0.4490 0.4804; neighbours 4 S at 2.55–3.11 Å
Ag ×1 at 0.0680 0.4640 0.6486; neighbours 4 S at 2.55–3.23 Å
Au ×1 at 0.7430 0.2318 0.1194; neighbours 2 S at 2.31 Å
Au ×1 at 0.2796 0.2071 0.8779; neighbours 2 S at 2.30 Å
Au ×1 at 0.1894 0.2496 0.3710; neighbours 2 S at 2.32 Å
S ×1 at 0.0023 0.8971 0.0078; neighbours 2 Au at 2.31 Å, 3 Ag at 2.52–2.70 Å
S ×1 at 0.9182 0.9520 0.5180; neighbours 1 Au at 2.32 Å, 7 Ag at 2.55–3.23 Å
S ×1 at 0.5385 0.5206 0.7422; neighbours 1 Au at 2.30 Å, 5 Ag at 2.54–2.66 Å
S ×1 at 0.4906 0.5528 0.2451; neighbours 2 Au at 2.31–2.33 Å, 4 Ag at 2.55–2.77 Å
Volume 242.8 Å³ per formula unit, formation energy −10 kcal/mol